Polymorphs of HgTe (calculated, ±1.3 kJ/mol)

a) Fm-3m, 54.0 Å³ per formula unit, relative energy 20.7 kJ/mol
   Hg: 6 Te at 3.00 Å
   Te: 6 Hg at 3.00 Å
b) F-43m, 67.4 Å³ per formula unit, relative energy 0.0 kJ/mol
   Hg: 4 Te at 2.80 Å
   Te: 4 Hg at 2.80 Å
c) P3_221, 59.5 Å³ per formula unit, relative energy 5.8 kJ/mol
   Hg: 4 Te at 2.71–3.11 Å
   Te: 4 Hg at 2.71–3.11 Å
d) Cmcm, 54.4 Å³ per formula unit, relative energy 24.5 kJ/mol
   Hg: 5 Te at 2.95–2.97 Å
   Te: 5 Hg at 2.95–2.97 Å
e) I-4m2, 53.1 Å³ per formula unit, relative energy 34.6 kJ/mol
   Hg: 4 Te at 3.00 Å, 2 Hg at 3.18 Å
   Te: 4 Hg at 3.00 Å, 2 Te at 3.18 Å
f) Pm-3m, 51.2 Å³ per formula unit, relative energy 79.6 kJ/mol
   Hg: 8 Te at 3.22 Å
   Te: 8 Hg at 3.22 Å

* * *

Polymorphs of HgWO4 (±7 meV/atom)

a) Cmce, 69.9 Å³ per formula unit, relative energy 252 meV/atom
   Hg: 7 O at 2.15–2.65 Å
   W: 6 O at 1.74–2.05 Å
   O: 1 to 2 W at 1.74–2.05 Å, 0 to 3 Hg at 2.15–2.65 Å

b) C2/c, 80.3 Å³ per formula unit, relative energy 0 meV/atom
   Hg: 6 O at 2.04–2.72 Å
   W: 6 O at 1.74–2.20 Å
   O: 1 to 2 W at 1.74–2.20 Å, 1 to 2 Hg at 2.04–2.72 Å

c) P2_1/c, 75.3 Å³ per formula unit, relative energy 86 meV/atom
   Hg: 5 to 8 O at 2.09–2.78 Å
   W: 6 O at 1.73–2.28 Å
   O: 1 to 2 W at 1.73–2.28 Å, 1 to 2 Hg at 2.09–2.78 Å

* * *

Polymorphs of Ho10Ti6O27 (±30 kJ/mol)

1) P1, 528.8 Å³ per formula unit, energy above the lowest 0.0 kJ/mol
   Ho: 6 to 8 O at 2.08–3.20 Å
   Ti: 6 O at 1.82–2.50 Å
   O: 0 to 3 Ti at 1.82–2.50 Å, 1 to 4 Ho at 2.08–3.20 Å

2) P1, 541.1 Å³ per formula unit, energy above the lowest 37.5 kJ/mol
   Ho: 5 to 8 O at 2.08–3.17 Å
   Ti: 5 to 7 O at 1.76–2.72 Å
   O: 0 to 3 Ti at 1.76–2.72 Å, 1 to 4 Ho at 2.08–3.17 Å

3) Cm, 528.7 Å³ per formula unit, energy above the lowest 36.1 kJ/mol
   Ho: 7 to 8 O at 2.11–3.18 Å
   Ti: 6 O at 1.83–2.24 Å
   O: 0 to 2 Ti at 1.83–2.24 Å, 1 to 4 Ho at 2.11–3.18 Å

* * *

Polymorphs of Ho2B4O9 (±7 meV/atom)

A) P-1, 135.8 Å³ per formula unit, relative energy 0 meV/atom; a = 6.109 Å, b = 6.373 Å, c = 7.445 Å, α = 102.6 °, β = 97.2 °, γ = 102.5 °
   Ho: 9 to 10 O at 2.24–2.61 Å
   B: 3 to 4 O at 1.36–1.54 Å
   O: 1 to 2 B at 1.36–1.54 Å, 1 to 3 Ho at 2.24–2.61 Å
B) C2/c, 132.6 Å³ per formula unit, relative energy 7 meV/atom; a = 24.992 Å, b = 4.371 Å, c = 24.653 Å, β = 100.0 °
   Ho: 9 to 11 O at 2.20–3.22 Å
   B: 4 O at 1.38–1.57 Å
   O: 1 to 2 B at 1.38–1.57 Å, 1 to 3 Ho at 2.20–3.22 Å